CaScAlSiO6 polymorphs (computed, from a machine-learned potential, ±6 kJ/mol)

A) P2_1/c, 115.8 Å³ per formula unit, relative energy 0.0 kJ/mol; a = 5.432 Å, b = 8.976 Å, c = 9.892 Å, β = 106.2 °
   Ca: 8 O at 2.33–2.67 Å
   Sc: 6 O at 1.97–2.25 Å
   Al: 4 O at 1.71–1.79 Å
   Si: 4 O at 1.61–1.65 Å
   O: 0 to 1 Si at 1.61–1.65 Å, 0 to 1 Al at 1.71–1.79 Å, 1 to 2 Ca at 2.33–2.67 Å, 0 to 2 Sc at 1.97–2.25 Å
B) C2, 115.7 Å³ per formula unit, relative energy 0.9 kJ/mol; a = 9.868 Å, b = 8.962 Å, c = 5.442 Å, β = 105.9 °
   Ca: 8 O at 2.33–2.69 Å
   Sc: 6 O at 1.99–2.20 Å
   Al: 4 O at 1.71–1.79 Å
   Si: 4 O at 1.61–1.65 Å
   O: 0 to 1 Al at 1.71–1.79 Å, 0 to 2 Sc at 1.99–2.20 Å, 1 to 2 Ca at 2.33–2.69 Å, 0 to 1 Si at 1.61–1.65 Å